# Crystal structures of CaV4S8 (calculated, ±8 kJ/mol)

1) R-3m, 251.3 Å³ per formula unit, relative energy 0.0 kJ/mol; a = 6.531 Å, c = 20.410 Å
   Ca: 6 S at 2.75 Å
   V: 6 S at 2.35–2.38 Å
   S: 3 V at 2.35–2.38 Å, 0 to 1 Ca at 2.75 Å

2) P1, 242.9 Å³ per formula unit, relative energy 90.3 kJ/mol; a = 6.773 Å, b = 6.871 Å, c = 6.886 Å, α = 63.2 °, β = 63.4 °, γ = 63.1 °
   Ca: 7 S at 2.58–3.55 Å
   V: 6 S at 2.16–3.04 Å
   S: 3 V at 2.16–3.04 Å, 0 to 1 Ca at 2.58–3.55 Å